# H13B10I polymorphs (calculated, ±7 meV/atom)

A) P2_1/c, 239.0 Å³ per formula unit, relative energy 0 meV/atom; a = 10.989 Å, b = 6.977 Å, c = 14.173 Å, β = 118.4 °
   B: 0 to 3 H at 1.18–1.34 Å, 3 to 5 B at 1.72–1.96 Å, 0 to 1 I at 2.18 Å
   H: 1 to 2 B at 1.18–1.34 Å
   I: 1 B at 2.18 Å
B) P2_1/c, 242.1 Å³ per formula unit, relative energy 0 meV/atom; a = 13.587 Å, b = 11.790 Å, c = 13.930 Å, β = 119.8 °
   B: 0 to 3 H at 1.18–1.34 Å, 3 to 5 B at 1.72–1.98 Å, 0 to 1 I at 2.18 Å
   H: 1 to 2 B at 1.18–1.34 Å
   I: 1 B at 2.18 Å
C) P2_1/c, 237.8 Å³ per formula unit, relative energy 4 meV/atom; a = 7.097 Å, b = 14.348 Å, c = 10.541 Å, β = 117.6 °
   B: 1 to 3 H at 1.18–1.34 Å, 3 to 5 B at 1.72–1.97 Å, 0 to 1 I at 2.14 Å
   H: 1 to 2 B at 1.18–1.34 Å
   I: 1 B at 2.14 Å

# Mixtures of solids and their lowest-energy products at 0 K

BI3 + TlI3: no products of lower energy found
DyF3 + Hf: no products of lower energy found

BI3 + LiI: no products of lower energy found
NdI3 + In: no products of lower energy found
PbCl2 + Ag: no products of lower energy found
Lu2O3 + Ba: no products of lower energy found

# Median bond lengths in relaxed crystals

bond,neighbours,"average length, median (Å)","average length, middle 80% (Å)",crystals,example
Ba–I,6,3.40,3.38–3.42,16,BaCa2I6
Ba–I,7,3.50,3.45–3.60,24,Ba2SrI6
Ba–I,8,3.55,3.52–3.64,56,BaYI5
Ba–I,9,3.63,3.58–3.69,12,Ba5La3I19